# Crystal structures (computed, ±1.2 kcal/mol per atom)

NdFe4Sb12
Space group Im-3 (No. 204), 34 atoms in the conventional cell
Cell: a = 9.075 Å
Nd ×2 at 0.0000 0.0000 0.0000; neighbours 12 Sb at 3.38 Å, 8 Fe at 3.93 Å
Fe ×8 at 0.7500 0.7500 0.7500; neighbours 6 Sb at 2.53 Å, 2 Nd at 3.93 Å
Sb ×24 at 0.1641 0.3392 0.5000; neighbours 2 Fe at 2.53 Å, 2 Sb at 2.92–2.98 Å, 1 Nd at 3.38 Å
Volume 373.7 Å³ per formula unit, formation energy -96 kcal/mol
Same arrangement of atoms: CaFe4Sb12, SmPt4Ge12, NdOs4Sb12, EuRu4Sb12

Li4FeO3F
Space group P1 (No. 1), 18 atoms in the conventional cell
Cell: a = 5.085 Å, b = 5.390 Å, c = 7.839 Å, α = 100.80 °, β = 101.09 °, γ = 115.22 °
Li ×1 at 0.4071 0.3123 0.1837; neighbours 2 F at 1.84–1.89 Å, 3 O at 1.95–2.48 Å
Li ×1 at 0.7448 0.3697 0.0057; neighbours 3 O at 1.89–1.94 Å, 1 F at 1.97 Å
Li ×1 at 0.5471 0.8035 0.5611; neighbours 1 F at 1.84 Å, 4 O at 1.95–2.25 Å
Li ×1 at 0.1735 0.2573 0.4029; neighbours 3 O at 1.94–1.97 Å, 1 F at 2.25 Å
Li ×1 at 0.0190 0.6359 0.3848; neighbours 1 F at 1.83 Å, 3 O at 1.92–2.01 Å
Li ×1 at 0.7051 0.3148 0.5399; neighbours 1 F at 1.87 Å, 3 O at 1.91–2.05 Å
Li ×1 at 0.8269 0.9695 0.0165; neighbours 3 O at 1.93–1.98 Å, 1 F at 2.34 Å
Li ×1 at 0.2576 0.9121 0.7530; neighbours 1 F at 1.88 Å, 3 O at 1.95–2.16 Å
Fe ×1 at 0.2140 0.4139 0.8085; neighbours 4 O at 1.87–2.22 Å
Fe ×1 at 0.3452 0.7457 0.1763; neighbours 3 O at 1.88–2.00 Å, 1 F at 2.14 Å
O ×1 at 0.7143 0.1743 0.7619; neighbours 1 O at 1.53 Å, 4 Li at 1.94–2.12 Å, 1 Fe at 2.22 Å
O ×1 at 0.5466 0.5969 0.0264; neighbours 3 Li at 1.89–2.12 Å, 2 Fe at 1.89–1.97 Å
O ×1 at 0.8975 0.0134 0.7822; neighbours 1 O at 1.53 Å, 3 Li at 1.95–2.16 Å, 1 Fe at 2.01 Å
O ×1 at 0.1703 0.5373 0.6023; neighbours 1 Fe at 1.87 Å, 5 Li at 1.95–2.05 Å
O ×1 at 0.3357 0.9895 0.3786; neighbours 1 Fe at 1.88 Å, 5 Li at 1.91–2.48 Å
O ×1 at 0.0507 0.3629 0.1872; neighbours 5 Li at 1.91–2.01 Å, 1 Fe at 2.00 Å
F ×1 at 0.6527 0.5682 0.4201; neighbours 5 Li at 1.83–2.25 Å
F ×1 at 0.3918 0.0227 0.0088; neighbours 4 Li at 1.84–2.34 Å, 1 Fe at 2.14 Å
Volume 90.9 Å³ per formula unit, formation energy -406 kcal/mol

TaAsPCl13
Space group Cmc2_1 (No. 36), 64 atoms in the conventional cell
Cell: a = 9.864 Å, b = 15.745 Å, c = 11.340 Å
Ta ×4 at 0.0000 0.7889 0.0010; neighbours 6 Cl at 2.33–2.37 Å
As ×4 at 0.0000 0.5421 0.1490; neighbours 3 Cl at 2.17–2.19 Å
P ×4 at 0.0000 0.1325 0.9658; neighbours 4 Cl at 1.93 Å
Cl ×8 at 0.6604 0.5744 0.9093; neighbours 1 P at 1.94 Å
Cl ×4 at 0.0000 0.3313 0.3806; neighbours 1 Ta at 2.33 Å
Cl ×8 at 0.1666 0.5478 0.6362; neighbours 1 As at 2.17 Å
Cl ×4 at 0.0000 0.5550 0.3414; neighbours 1 As at 2.19 Å
Cl ×8 at 0.6688 0.3516 0.8857; neighbours 1 Ta at 2.34 Å
Cl ×4 at 0.0000 0.2482 0.9084; neighbours 1 P at 1.93 Å
Cl ×8 at 0.1691 0.7264 0.1213; neighbours 1 Ta at 2.37 Å
Cl ×4 at 0.0000 0.8661 0.6364; neighbours 1 P at 1.93 Å
Cl ×4 at 0.0000 0.0917 0.6263; neighbours 1 Ta at 2.36 Å
Volume 440.3 Å³ per formula unit, formation energy -405 kcal/mol

MgCo2Sb2S2
Space group Pm (No. 6), 7 atoms in the conventional cell
Cell: a = 5.155 Å, b = 3.544 Å, c = 7.025 Å, β = 103.49 °
Mg ×1 at 0.6466 0.0000 0.9654; neighbours 3 S at 2.52–2.57 Å, 4 Sb at 3.06–3.46 Å
Co ×1 at 0.1959 0.0000 0.0724; neighbours 2 S at 2.39 Å, 3 Sb at 2.44–2.52 Å
Co ×1 at 0.7610 0.5000 0.4976; neighbours 3 S at 2.28–2.34 Å, 3 Sb at 2.47–2.53 Å
Sb ×1 at 0.0460 0.0000 0.3885; neighbours 3 Co at 2.52–2.53 Å, 1 S at 2.57 Å
Sb ×1 at 0.0544 0.5000 0.8309; neighbours 3 Co at 2.44–2.47 Å, 4 Mg at 3.06–3.46 Å
S ×1 at 0.5049 0.5000 0.1853; neighbours 3 Co at 2.28–2.39 Å, 2 Mg at 2.57 Å
S ×1 at 0.5274 0.0000 0.5962; neighbours 2 Co at 2.34 Å, 1 Mg at 2.52 Å, 1 Sb at 2.57 Å
Volume 124.8 Å³ per formula unit, formation energy -68 kcal/mol

TaReO6
Space group P2_1 (No. 4), 16 atoms in the conventional cell
Cell: a = 5.161 Å, b = 7.558 Å, c = 5.334 Å, β = 90.56 °
Ta ×2 at 0.5360 0.0242 0.4979; neighbours 6 O at 1.85–2.17 Å
Re ×2 at 0.0100 0.9610 0.9942; neighbours 6 O at 1.72–2.21 Å
O ×2 at 0.7257 0.4571 0.7891; neighbours 1 Re at 1.78 Å, 1 Ta at 2.09 Å
O ×2 at 0.1937 0.5473 0.7260; neighbours 1 Ta at 1.85 Å, 1 Re at 1.95 Å
O ×2 at 0.2721 0.5485 0.1940; neighbours 1 Re at 1.88 Å, 1 Ta at 1.92 Å
O ×2 at 0.4200 0.2587 0.4885; neighbours 2 Ta at 1.87–2.02 Å
O ×2 at 0.7946 0.4566 0.2741; neighbours 1 Re at 1.76 Å, 1 Ta at 2.17 Å
O ×2 at 0.9000 0.7466 0.0112; neighbours 2 Re at 1.72–2.21 Å
Volume 104.0 Å³ per formula unit, formation energy -396 kcal/mol

Pu3S2
Space group Pnma (No. 62), 20 atoms in the conventional cell
Cell: a = 7.892 Å, b = 3.777 Å, c = 15.236 Å
Pu ×4 at 0.2103 0.7500 0.2313; neighbours 5 S at 2.80–2.84 Å
Pu ×4 at 0.3810 0.7500 0.4298; neighbours 5 S at 2.80–2.97 Å
Pu ×4 at 0.9952 0.7500 0.5981; neighbours 4 S at 2.85–2.91 Å
S ×4 at 0.2543 0.7500 0.0463; neighbours 7 Pu at 2.80–2.97 Å
S ×4 at 0.0504 0.7500 0.7864; neighbours 7 Pu at 2.80–2.94 Å
Volume 113.5 Å³ per formula unit, formation energy -169 kcal/mol